# Crystal structure (computed, ±0.03 eV/atom)

### MgCo2P2O8
Space group P1 (No. 1), 13 atoms in the conventional cell
Cell: a = 4.754 Å, b = 4.875 Å, c = 7.452 Å, α = 93.10 °, β = 96.38 °, γ = 117.20 °
Mg ×1 at 0.0794 0.0672 0.9504; neighbours 5 O at 1.94–2.11 Å
Co ×1 at 0.7594 0.4327 0.6030; neighbours 5 O at 2.01–2.15 Å
Co ×1 at 0.3377 0.7174 0.2981; neighbours 5 O at 1.96–2.22 Å
P ×1 at 0.0645 0.0600 0.3941; neighbours 4 O at 1.53–1.55 Å
P ×1 at 0.3954 0.6522 0.8817; neighbours 4 O at 1.51–1.56 Å
O ×1 at 0.0605 0.9302 0.2000; neighbours 1 P at 1.54 Å, 1 Mg at 2.01 Å, 1 Co at 2.11 Å
O ×1 at 0.1035 0.8285 0.5118; neighbours 1 P at 1.53 Å, 2 Co at 2.09–2.22 Å
O ×1 at 0.7034 0.6829 0.8159; neighbours 1 P at 1.54 Å, 1 Mg at 2.01 Å, 1 Co at 2.06 Å
O ×1 at 0.4165 0.9706 0.8956; neighbours 1 P at 1.51 Å, 1 Mg at 1.94 Å
O ×1 at 0.7597 0.0913 0.4090; neighbours 1 P at 1.54 Å, 2 Co at 2.04–2.15 Å
O ×1 at 0.0976 0.3854 0.7646; neighbours 1 P at 1.54 Å, 1 Co at 2.01 Å, 1 Mg at 2.11 Å
O ×1 at 0.3568 0.3853 0.4430; neighbours 1 P at 1.55 Å, 2 Co at 2.02–2.05 Å
O ×1 at 0.3657 0.5228 0.0690; neighbours 1 P at 1.56 Å, 1 Co at 1.96 Å, 1 Mg at 2.08 Å
Volume 151.6 Å³ per formula unit, formation energy -2.329 eV/atom

---

# Crystal structures (±0.7 kcal/mol per atom)

MgCo3P4O14
Space group P2_1/c (No. 14), 44 atoms in the conventional cell
Cell: a = 7.189 Å, b = 7.318 Å, c = 9.555 Å, β = 113.06 °
Mg ×2; neighbours 6 O at 2.17–2.45 Å
Co ×4; neighbours 6 O at 2.02–2.29 Å
Co ×2; neighbours 6 O at 2.01–2.20 Å
P ×4; neighbours 4 O at 1.49–1.59 Å
P ×4; neighbours 4 O at 1.51–1.58 Å
O ×4; neighbours 1 P at 1.52 Å, 1 Mg at 2.17 Å, 1 Co at 2.20 Å
O ×4; neighbours 1 P at 1.54 Å, 2 Co at 2.10–2.17 Å, 1 Mg at 2.45 Å
O ×4; neighbours 1 P at 1.51 Å, 1 Mg at 2.17 Å, 1 Co at 2.29 Å
O ×4; neighbours 2 P at 1.58 Å
O ×4; neighbours 1 P at 1.49 Å, 1 Co at 2.02 Å
O ×4; neighbours 1 P at 1.52 Å, 2 Co at 2.01–2.07 Å
O ×4; neighbours 1 P at 1.51 Å, 2 Co at 2.06 Å
Volume 231.3 Å³ per formula unit, formation energy -1170 kcal/mol

MgCo2P2O8
Space group P2_1/c (No. 14), 26 atoms in the conventional cell
Cell: a = 5.063 Å, b = 8.255 Å, c = 8.767 Å, β = 120.61 °
Mg ×2; neighbours 6 O at 2.02–2.15 Å
Co ×4; neighbours 5 O at 1.98–2.20 Å
P ×4; neighbours 4 O at 1.53–1.55 Å
O ×4; neighbours 1 P at 1.54 Å, 2 Co at 1.98–2.01 Å
O ×4; neighbours 1 P at 1.55 Å, 1 Co at 2.02 Å, 1 Mg at 2.15 Å
O ×4; neighbours 1 P at 1.53 Å, 1 Co at 1.98 Å, 1 Mg at 2.13 Å
O ×4; neighbours 1 P at 1.53 Å, 1 Mg at 2.02 Å, 1 Co at 2.20 Å
Volume 157.7 Å³ per formula unit, formation energy -715 kcal/mol

MgCoSn2V3P6O24
Space group P1 (No. 1), 37 atoms in the conventional cell
Cell: a = 8.262 Å, b = 8.337 Å, c = 9.009 Å, α = 63.63 °, β = 63.98 °, γ = 60.36 °
Mg ×1; neighbours 4 O at 1.95–2.01 Å
V ×1; neighbours 6 O at 1.93–2.07 Å
V ×1; neighbours 6 O at 1.81–2.14 Å
V ×1; neighbours 6 O at 1.91–2.11 Å
Co ×1; neighbours 6 O at 1.96–2.30 Å
Sn ×1; neighbours 3 O at 2.15–2.20 Å
Sn ×1; neighbours 5 O at 2.14–2.86 Å
P ×1; neighbours 4 O at 1.52–1.55 Å
P ×1; neighbours 4 O at 1.50–1.58 Å
P ×1; neighbours 4 O at 1.51–1.56 Å
P ×1; neighbours 4 O at 1.49–1.56 Å
P ×1; neighbours 4 O at 1.49–1.56 Å
P ×1; neighbours 4 O at 1.51–1.54 Å
O ×1; neighbours 1 P at 1.51 Å, 1 V at 1.98 Å
O ×1; neighbours 1 P at 1.53 Å, 1 V at 1.91 Å
O ×1; neighbours 1 P at 1.52 Å, 1 V at 1.95 Å
O ×1; neighbours 1 P at 1.53 Å, 1 V at 1.87 Å
O ×1; neighbours 1 P at 1.55 Å, 1 Mg at 1.95 Å, 1 Co at 2.05 Å
O ×1; neighbours 1 P at 1.53 Å, 1 V at 1.97 Å
O ×1; neighbours 1 P at 1.58 Å, 1 V at 1.81 Å
O ×1; neighbours 1 P at 1.55 Å, 1 Mg at 1.95 Å, 1 V at 2.07 Å
O ×1; neighbours 1 P at 1.55 Å, 1 Mg at 2.01 Å, 1 V at 2.14 Å
O ×1; neighbours 1 P at 1.51 Å, 1 V at 1.95 Å, 1 Sn at 2.86 Å
O ×1; neighbours 1 P at 1.56 Å, 1 Sn at 2.15 Å, 1 Co at 2.16 Å
O ×1; neighbours 1 P at 1.52 Å, 1 V at 1.92 Å
O ×1; neighbours 1 P at 1.50 Å, 1 Co at 1.96 Å
O ×1; neighbours 1 P at 1.56 Å, 1 Mg at 1.98 Å, 1 V at 2.07 Å
O ×1; neighbours 1 P at 1.54 Å, 1 V at 2.04 Å, 1 Sn at 2.44 Å
O ×1; neighbours 1 P at 1.53 Å, 1 Co at 2.05 Å, 1 Sn at 2.64 Å
O ×1; neighbours 1 P at 1.56 Å, 1 V at 2.07 Å, 1 Sn at 2.14 Å
O ×1; neighbours 1 P at 1.55 Å, 1 Co at 2.12 Å, 1 Sn at 2.20 Å
O ×1; neighbours 1 P at 1.54 Å, 1 V at 2.11 Å, 1 Sn at 2.23 Å
O ×1; neighbours 1 P at 1.54 Å, 1 V at 1.87 Å
O ×1; neighbours 1 P at 1.54 Å, 1 Sn at 2.18 Å, 1 Co at 2.30 Å
O ×1; neighbours 1 P at 1.51 Å, 1 V at 1.95 Å
O ×1; neighbours 1 P at 1.49 Å, 1 V at 1.97 Å
O ×1; neighbours 1 P at 1.49 Å, 1 V at 1.93 Å
Volume 463.7 Å³ per formula unit, formation energy -2062 kcal/mol

MgCoSn2V3P6O24
Space group P1 (No. 1), 37 atoms in the conventional cell
Cell: a = 8.283 Å, b = 8.290 Å, c = 9.064 Å, α = 116.44 °, β = 90.86 °, γ = 119.32 °
Mg ×1; neighbours 5 O at 1.97–2.39 Å
V ×1; neighbours 6 O at 1.86–2.03 Å
V ×1; neighbours 6 O at 1.91–2.10 Å
V ×1; neighbours 6 O at 1.92–2.06 Å
Co ×1; neighbours 6 O at 1.97–2.27 Å
Sn ×1; neighbours 3 O at 2.14–2.20 Å
Sn ×1; neighbours 6 O at 2.17–2.74 Å
P ×1; neighbours 4 O at 1.49–1.55 Å
P ×1; neighbours 4 O at 1.51–1.56 Å
P ×1; neighbours 4 O at 1.50–1.58 Å
P ×1; neighbours 4 O at 1.50–1.55 Å
P ×1; neighbours 4 O at 1.51–1.54 Å
P ×1; neighbours 4 O at 1.51–1.56 Å
O ×1; neighbours 1 P at 1.52 Å, 1 V at 1.94 Å
O ×1; neighbours 1 P at 1.52 Å, 1 V at 1.92 Å
O ×1; neighbours 1 P at 1.49 Å, 1 V at 1.95 Å
O ×1; neighbours 1 P at 1.55 Å, 1 Mg at 1.98 Å, 1 V at 2.09 Å
O ×1; neighbours 1 P at 1.55 Å, 1 Co at 2.07 Å, 1 Sn at 2.45 Å
O ×1; neighbours 1 P at 1.53 Å, 1 V at 1.92 Å, 1 Sn at 2.72 Å
O ×1; neighbours 1 P at 1.51 Å, 1 V at 1.91 Å
O ×1; neighbours 1 P at 1.56 Å, 1 V at 1.87 Å
O ×1; neighbours 1 P at 1.50 Å, 1 V at 1.96 Å
O ×1; neighbours 1 P at 1.58 Å, 1 Mg at 1.98 Å, 1 V at 2.03 Å
O ×1; neighbours 1 P at 1.54 Å, 1 Co at 2.15 Å, 1 Sn at 2.20 Å
O ×1; neighbours 1 P at 1.54 Å, 1 V at 1.95 Å, 1 Sn at 2.74 Å
O ×1; neighbours 1 P at 1.55 Å, 1 Mg at 1.97 Å, 1 Co at 2.12 Å
O ×1; neighbours 1 P at 1.53 Å, 1 V at 1.94 Å, 1 Mg at 2.39 Å
O ×1; neighbours 1 P at 1.55 Å, 1 V at 2.06 Å, 1 Sn at 2.17 Å
O ×1; neighbours 1 P at 1.50 Å, 1 Co at 1.97 Å
O ×1; neighbours 1 P at 1.54 Å, 1 V at 2.03 Å, 1 Sn at 2.32 Å
O ×1; neighbours 1 P at 1.54 Å, 1 Sn at 2.18 Å, 1 Co at 2.27 Å
O ×1; neighbours 1 P at 1.52 Å, 1 V at 2.03 Å, 1 Sn at 2.69 Å
O ×1; neighbours 1 P at 1.54 Å, 1 Mg at 2.00 Å, 1 V at 2.10 Å
O ×1; neighbours 1 P at 1.56 Å, 1 Sn at 2.14 Å, 1 Co at 2.19 Å
O ×1; neighbours 1 P at 1.51 Å, 1 V at 1.92 Å
O ×1; neighbours 1 P at 1.53 Å, 1 V at 1.86 Å
O ×1; neighbours 1 P at 1.51 Å, 1 V at 1.93 Å
Volume 463.7 Å³ per formula unit, formation energy -2064 kcal/mol

MgCoSn2V3P6O24
Space group P1 (No. 1), 37 atoms in the conventional cell
Cell: a = 8.213 Å, b = 8.254 Å, c = 9.070 Å, α = 63.55 °, β = 63.15 °, γ = 60.67 °
Mg ×1; neighbours 5 O at 1.96–2.30 Å
V ×1; neighbours 6 O at 1.92–2.07 Å
V ×1; neighbours 6 O at 1.83–2.10 Å
V ×1; neighbours 6 O at 1.94–2.14 Å
Co ×1; neighbours 6 O at 1.94–2.33 Å
Sn ×1; neighbours 3 O at 2.19–2.30 Å
Sn ×1; neighbours 5 O at 2.19–2.60 Å
P ×1; neighbours 4 O at 1.50–1.56 Å
P ×1; neighbours 4 O at 1.50–1.57 Å
P ×1; neighbours 4 O at 1.52–1.56 Å
P ×1; neighbours 4 O at 1.50–1.55 Å
P ×1; neighbours 4 O at 1.48–1.59 Å
P ×1; neighbours 4 O at 1.50–1.56 Å
O ×1; neighbours 1 P at 1.50 Å, 1 V at 2.02 Å
O ×1; neighbours 1 P at 1.52 Å, 1 V at 1.94 Å
O ×1; neighbours 1 P at 1.52 Å, 1 V at 1.94 Å
O ×1; neighbours 1 P at 1.55 Å, 1 V at 1.85 Å
O ×1; neighbours 1 P at 1.50 Å, 1 Co at 1.94 Å
O ×1; neighbours 1 P at 1.56 Å, 1 V at 2.07 Å, 1 Sn at 2.19 Å
O ×1; neighbours 1 P at 1.57 Å, 1 V at 1.83 Å
O ×1; neighbours 1 P at 1.51 Å, 1 V at 1.96 Å
O ×1; neighbours 1 P at 1.55 Å, 1 Mg at 2.01 Å, 1 V at 2.06 Å
O ×1; neighbours 1 P at 1.54 Å, 1 V at 2.00 Å, 1 Sn at 2.43 Å
O ×1; neighbours 1 P at 1.54 Å, 1 Co at 2.12 Å, 1 Sn at 2.20 Å
O ×1; neighbours 1 P at 1.56 Å, 1 V at 2.10 Å, 1 Sn at 2.41 Å
O ×1; neighbours 1 P at 1.55 Å, 1 Mg at 1.98 Å, 1 Co at 2.04 Å
O ×1; neighbours 1 P at 1.52 Å, 1 V at 1.91 Å
O ×1; neighbours 1 P at 1.54 Å, 1 V at 2.03 Å, 1 Mg at 2.30 Å
O ×1; neighbours 1 P at 1.56 Å, 1 Co at 2.04 Å, 1 Sn at 2.31 Å
O ×1; neighbours 1 P at 1.52 Å, 1 V at 2.03 Å, 1 Sn at 2.60 Å
O ×1; neighbours 1 P at 1.59 Å, 1 Mg at 2.11 Å, 1 Sn at 2.30 Å, 1 Co at 2.33 Å
O ×1; neighbours 1 P at 1.54 Å, 1 Mg at 1.96 Å, 1 V at 2.14 Å
O ×1; neighbours 1 P at 1.52 Å, 1 V at 1.90 Å
O ×1; neighbours 1 P at 1.56 Å, 1 Sn at 2.19 Å, 1 Co at 2.19 Å
O ×1; neighbours 1 P at 1.50 Å, 1 V at 1.92 Å
O ×1; neighbours 1 P at 1.50 Å, 1 V at 1.92 Å
O ×1; neighbours 1 P at 1.48 Å, 1 V at 1.95 Å
Volume 457.9 Å³ per formula unit, formation energy -2056 kcal/mol

MgCoSn2V3P6O24
Space group P1 (No. 1), 37 atoms in the conventional cell
Cell: a = 8.223 Å, b = 8.341 Å, c = 9.029 Å, α = 90.71 °, β = 116.85 °, γ = 119.07 °
Mg ×1; neighbours 5 O at 1.96–2.29 Å
V ×1; neighbours 6 O at 1.82–1.99 Å
V ×1; neighbours 6 O at 1.89–2.12 Å
V ×1; neighbours 6 O at 1.91–2.10 Å
Co ×1; neighbours 6 O at 1.94–2.48 Å
Sn ×1; neighbours 3 O at 2.20–2.32 Å
Sn ×1; neighbours 5 O at 2.24–2.58 Å
P ×1; neighbours 4 O at 1.49–1.56 Å
P ×1; neighbours 4 O at 1.50–1.57 Å
P ×1; neighbours 4 O at 1.50–1.58 Å
P ×1; neighbours 4 O at 1.50–1.56 Å
P ×1; neighbours 4 O at 1.52–1.55 Å
P ×1; neighbours 4 O at 1.49–1.58 Å
O ×1; neighbours 1 P at 1.52 Å, 1 V at 1.91 Å
O ×1; neighbours 1 P at 1.51 Å, 1 V at 1.92 Å
O ×1; neighbours 1 P at 1.49 Å, 1 V at 1.98 Å
O ×1; neighbours 1 P at 1.52 Å, 1 V at 1.97 Å
O ×1; neighbours 1 P at 1.55 Å, 1 Mg at 1.98 Å, 1 Co at 2.07 Å
O ×1; neighbours 1 P at 1.56 Å, 1 V at 1.82 Å
O ×1; neighbours 1 P at 1.50 Å, 1 V at 1.98 Å
O ×1; neighbours 1 P at 1.55 Å, 1 V at 1.98 Å, 1 Sn at 2.40 Å
O ×1; neighbours 1 P at 1.50 Å, 1 V at 1.97 Å
O ×1; neighbours 1 P at 1.58 Å, 1 V at 1.99 Å, 1 Sn at 2.24 Å
O ×1; neighbours 1 P at 1.56 Å, 1 Co at 2.15 Å, 1 Sn at 2.20 Å
O ×1; neighbours 1 P at 1.55 Å, 1 Mg at 2.03 Å, 1 V at 2.04 Å
O ×1; neighbours 1 P at 1.57 Å, 1 Co at 2.05 Å, 1 Sn at 2.29 Å
O ×1; neighbours 1 P at 1.52 Å, 1 V at 1.89 Å
O ×1; neighbours 1 P at 1.55 Å, 1 Mg at 1.96 Å, 1 V at 2.10 Å
O ×1; neighbours 1 P at 1.50 Å, 1 Co at 1.94 Å
O ×1; neighbours 1 P at 1.53 Å, 1 V at 2.04 Å, 1 Mg at 2.29 Å
O ×1; neighbours 1 P at 1.53 Å, 1 Co at 2.19 Å, 1 Sn at 2.25 Å
O ×1; neighbours 1 P at 1.52 Å, 1 V at 2.02 Å, 1 Sn at 2.58 Å
O ×1; neighbours 1 P at 1.55 Å, 1 V at 2.12 Å, 1 Sn at 2.37 Å
O ×1; neighbours 1 P at 1.58 Å, 1 Mg at 2.09 Å, 1 Sn at 2.32 Å, 1 Co at 2.48 Å
O ×1; neighbours 1 P at 1.49 Å, 1 V at 1.90 Å
O ×1; neighbours 1 P at 1.52 Å, 1 V at 1.90 Å
O ×1; neighbours 1 P at 1.52 Å, 1 V at 1.88 Å
Volume 461.1 Å³ per formula unit, formation energy -2057 kcal/mol